# Reaction energies between solids at 0 K (computed)

2 Na3N + 3 Ag2Te ⟶ 3 Na2Te + 2 Ag3N   -386 ± 60 kJ/mol
Zn3N2 + 2 LaI3 ⟶ 3 ZnI2 + 2 LaN   174 ± 40 kJ/mol
MgI2 + SrCl2 ⟶ MgCl2 + SrI2   -6 ± 4 kJ/mol
2 LiI + BaSe ⟶ Li2Se + BaI2   -25 ± 17 kJ/mol

6 AgI + Sc2Te3 → 3 Ag2Te + 2 ScI3   -9 ± 12 kcal/mol
2 CdO + HfTe2 → 2 CdTe + HfO2   -126 ± 5 kcal/mol

2 Cd3N2 + 3 HfF4 -> 6 CdF2 + Hf3N4
Formation energies (eV): Cd3N2 2.368; HfF4 -20.118; CdF2 -7.311; Hf3N4 -12.344.
ΔE = 6×(-7.311) + 1×(-12.344) − 2×(2.368) − 3×(-20.118) ≈ -0.59 ± 0.9 eV

4 LuI3 + 3 HfSe2 -> 2 Lu2Se3 + 3 HfI4
Formation energies (eV): LuI3 -5.780; HfSe2 -4.607; Lu2Se3 -10.598; HfI4 -5.143.
ΔE = 2×(-10.598) + 3×(-5.143) − 4×(-5.780) − 3×(-4.607) ≈ 0.32 ± 0.8 eV

2 YN + Nd2Te3 -> Y2Te3 + 2 NdN
Formation energies (eV): YN -3.85; Nd2Te3 -8.62; Y2Te3 -8.41; NdN -3.16.
ΔE = 1×(-8.41) + 2×(-3.16) − 2×(-3.85) − 1×(-8.62) = 1.59 ± 0.3 eV

3 BaO + 2 GaF3 -> 3 BaF2 + Ga2O3
Formation energies (eV): BaO -5.729; GaF3 -11.765; BaF2 -12.581; Ga2O3 -11.388.
ΔE = 3×(-12.581) + 1×(-11.388) − 3×(-5.729) − 2×(-11.765) ≈ -8.41 ± 0.2 eV

Ga2S3 + 2 LaCl3 -> 2 GaCl3 + La2S3
Formation energies (eV): Ga2S3 -4.337; LaCl3 -11.148; GaCl3 -5.411; La2S3 -12.452.
ΔE = 2×(-5.411) + 1×(-12.452) − 1×(-4.337) − 2×(-11.148) ≈ 3.36 ± 0.3 eV

2 LiBr + BeI2 -> 2 LiI + BeBr2
Formation energies (eV): LiBr -3.57; BeI2 -2.18; LiI -2.82; BeBr2 -3.67.
ΔE = 2×(-2.82) + 1×(-3.67) − 2×(-3.57) − 1×(-2.18) = 0.01 ± 0.05 eV

6 RbBr + Nd2Te3 -> 3 Rb2Te + 2 NdBr3
Formation energies (eV): RbBr -4.0273; Nd2Te3 -8.6154; Rb2Te -3.5190; NdBr3 -8.7234.
ΔE = 3×(-3.5190) + 2×(-8.7234) − 6×(-4.0273) − 1×(-8.6154) ≈ 4.78 ± 0.5 eV

3 BaS + 2 ScCl3 -> 3 BaCl2 + Sc2S3
Formation energies (eV): BaS -4.907; ScCl3 -9.856; BaCl2 -8.966; Sc2S3 -11.074.
ΔE = 3×(-8.966) + 1×(-11.074) − 3×(-4.907) − 2×(-9.856) ≈ -3.54 ± 0.3 eV

4 GdCl3 + 3 ZrBr4 -> 4 GdBr3 + 3 ZrCl4
Formation energies (eV): GdCl3 -10.5269; ZrBr4 -7.2228; GdBr3 -8.4022; ZrCl4 -10.2443.
ΔE = 4×(-8.4022) + 3×(-10.2443) − 4×(-10.5269) − 3×(-7.2228) ≈ -0.57 ± 0.2 eV

2 CaO + ZrTe2 -> 2 CaTe + ZrO2
Formation energies (eV): CaO -6.584; ZrTe2 -3.079; CaTe -3.788; ZrO2 -11.399.
ΔE = 2×(-3.788) + 1×(-11.399) − 2×(-6.584) − 1×(-3.079) ≈ -2.73 ± 0.2 eV

2 LaCl3 + Lu2Te3 -> La2Te3 + 2 LuCl3   124 ± 40 kJ/mol
Rb2Te + CdI2 -> 2 RbI + CdTe   -224 ± 17 kJ/mol
3 MgI2 + Zn3N2 -> Mg3N2 + 3 ZnI2   37 ± 50 kJ/mol
Na2Se + ZnO -> Na2O + ZnSe   127 ± 14 kJ/mol
4 LaN + 3 ZrBr4 -> 4 LaBr3 + Zr3N4   -1497 ± 80 kJ/mol
La2Se3 + 2 GdCl3 -> 2 LaCl3 + Gd2Se3   -53 ± 40 kJ/mol

3 CaS + Lu2Te3 = 3 CaTe + Lu2S3
Formation energies (kJ/mol): CaS -475.2; Lu2Te3 -761.1; CaTe -365.5; Lu2S3 -1127.9.
ΔE = 3×(-365.5) + 1×(-1127.9) − 3×(-475.2) − 1×(-761.1) ≈ -38 ± 30 kJ/mol

2 Y2S3 + 3 ZrCl4 = 4 YCl3 + 3 ZrS2
Formation energies (kJ/mol): Y2S3 -1175.5; ZrCl4 -988.4; YCl3 -1017.9; ZrS2 -504.4.
ΔE = 4×(-1017.9) + 3×(-504.4) − 2×(-1175.5) − 3×(-988.4) ≈ -269 ± 60 kJ/mol

3 Li2Se + Sr3N2 = 2 Li3N + 3 SrSe
Formation energies (kJ/mol): Li2Se -420.7; Sr3N2 -286.0; Li3N -167.8; SrSe -459.5.
ΔE = 2×(-167.8) + 3×(-459.5) − 3×(-420.7) − 1×(-286.0) ≈ -166 ± 50 kJ/mol

3 Rb2S + 2 NdCl3 = 6 RbCl + Nd2S3
Formation energies (kJ/mol): Rb2S -350.8; NdCl3 -1037.6; RbCl -436.0; Nd2S3 -1168.2.
ΔE = 6×(-436.0) + 1×(-1168.2) − 3×(-350.8) − 2×(-1037.6) ≈ -657 ± 40 kJ/mol

2 KBr + CaCl2 = 2 KCl + CaBr2
Formation energies (kJ/mol): KBr -387; CaCl2 -801; KCl -437; CaBr2 -672.
ΔE = 2×(-437) + 1×(-672) − 2×(-387) − 1×(-801) = 29 ± 5 kJ/mol

Y2S3 + 2 LuCl3 = 2 YCl3 + Lu2S3
Formation energies (kJ/mol): Y2S3 -1175.5; LuCl3 -953.2; YCl3 -1017.9; Lu2S3 -1127.9.
ΔE = 2×(-1017.9) + 1×(-1127.9) − 1×(-1175.5) − 2×(-953.2) ≈ -82 ± 30 kJ/mol

4 GaCl3 + 3 HfSe2 = 2 Ga2Se3 + 3 HfCl4
Formation energies (eV): GaCl3 -5.41; HfSe2 -4.61; Ga2Se3 -3.71; HfCl4 -10.40.
ΔE = 2×(-3.71) + 3×(-10.40) − 4×(-5.41) − 3×(-4.61) = -3.15 ± 0.8 eV

3 NaCl + YF3 = 3 NaF + YCl3
Formation energies (eV): NaCl -4.278; YF3 -17.974; NaF -5.973; YCl3 -10.550.
ΔE = 3×(-5.973) + 1×(-10.550) − 3×(-4.278) − 1×(-17.974) ≈ 2.34 ± 0.07 eV